# DyS2 polymorphs (calculated, ±7 meV/atom)

1) P4/nmm, 57.8 Å³ per formula unit, energy above the lowest 0 meV/atom; a = 3.839 Å, c = 7.843 Å; origin choice 2
   Dy (0.250, 0.250, 0.726): 9 S at 2.81–2.88 Å
   S (0.250, 0.250, 0.367): 5 Dy at 2.81 Å
   S (0.250, 0.750, 0.000): 4 Dy at 2.88 Å

2) P1, 68.6 Å³ per formula unit, energy above the lowest 81 meV/atom; a = 4.910 Å, b = 5.299 Å, c = 5.480 Å, α = 103.4 °, β = 92.9 °, γ = 96.9 °
   Dy (0.448, 0.759, 0.163): 7 S at 2.69–2.94 Å
   Dy (0.942, 0.423, 0.523): 8 S at 2.66–3.70 Å
   S (0.627, 0.265, 0.076): 1 S at 2.10 Å, 4 Dy at 2.73–3.70 Å
   S (0.469, 0.619, 0.647): 4 Dy at 2.66–2.92 Å
   S (0.979, 0.892, 0.359): 4 Dy at 2.69–2.82 Å
   S (0.036, 0.293, 0.983): 1 S at 2.10 Å, 3 Dy at 2.80–2.95 Å

# DySbO4 polymorphs (±0.9 kcal/mol)

a) P-1, 74.1 Å³ per formula unit, relative energy 0.0 kcal/mol
   Dy: 8 O at 2.19–3.05 Å
   Sb: 6 O at 1.93–2.01 Å
   O: 1 to 2 Sb at 1.93–2.01 Å, 1 to 3 Dy at 2.19–3.05 Å

b) P2_1/c, 74.1 Å³ per formula unit, relative energy 0.0 kcal/mol
   Dy: 8 O at 2.21–2.86 Å
   Sb: 6 O at 1.93–2.01 Å
   O: 1 to 2 Sb at 1.93–2.01 Å, 1 to 3 Dy at 2.21–2.86 Å

# DySi2 polymorphs (±7 meV/atom)

A) P6/mmm, 55.7 Å³ per formula unit, relative energy 13 meV/atom; a = 4.063 Å, c = 3.893 Å
   Dy (0.000, 0.000, 0.000): 12 Si at 3.05 Å, 8 Dy at 3.89–4.06 Å
   Si (0.333, 0.667, 0.500): 3 Si at 2.35 Å, 6 Dy at 3.05 Å

B) I4_1/amd, 56.0 Å³ per formula unit, relative energy 0 meV/atom; a = 3.914 Å, c = 14.628 Å; origin choice 2
   Dy (0.500, 0.250, 0.125): 12 Si at 3.01–3.15 Å, 8 Dy at 3.91–4.15 Å
   Si (0.000, 0.750, 0.043): 3 Si at 2.33–2.38 Å, 6 Dy at 3.01–3.15 Å

# Er polymorphs (±0.6 kJ/mol)

1) P6_3/mmc, 29.8 Å³ per formula unit, relative energy 1.3 kJ/mol; a = 3.494 Å, c = 11.274 Å
   Er (0.000, 0.000, 0.000): 12 Er at 3.47–3.49 Å
   Er (0.333, 0.667, 0.250): 12 Er at 3.47–3.49 Å
2) Fm-3m, 29.7 Å³ per formula unit, relative energy 3.1 kJ/mol; a = 4.918 Å
   Er (0.000, 0.000, 0.000): 12 Er at 3.48 Å
3) P6_3/mmc, 30.0 Å³ per formula unit, relative energy 0.0 kJ/mol; a = 3.522 Å, c = 5.584 Å
   Er (0.333, 0.667, 0.250): 12 Er at 3.45–3.52 Å
4) R-3m, 29.9 Å³ per formula unit, relative energy 0.9 kJ/mol; a = 3.505 Å, c = 25.283 Å
   Er (0.000, 0.000, 0.000): 12 Er at 3.47–3.50 Å
   Er (0.000, 0.000, 0.222): 12 Er at 3.44–3.50 Å
5) Im-3m, 30.3 Å³ per formula unit, relative energy 8.0 kJ/mol; a = 3.928 Å
   Er (0.000, 0.000, 0.000): 14 Er at 3.40–3.93 Å

# Er2CoAl3 polymorphs (±4 kJ/mol)

1) P6_3/mmc, 109.1 Å³ per formula unit, energy above the lowest 0.0 kJ/mol; a = 5.446 Å, c = 8.499 Å
   Er (0.333, 0.667, 0.444): 9 Al at 3.06–3.18 Å, 3 Co at 3.18 Å, 4 Er at 3.28 Å
   Al (0.325, 0.162, 0.250): 2 Co at 2.62 Å, 4 Al at 2.65–2.79 Å, 6 Er at 3.06–3.18 Å
   Co (0.000, 0.000, 0.000): 6 Al at 2.62 Å, 6 Er at 3.18 Å

2) R-3m, 109.5 Å³ per formula unit, energy above the lowest 28.2 kJ/mol; a = 5.414 Å, c = 12.937 Å
   Er (0.333, 0.667, 0.293): 9 Al at 3.10–3.16 Å, 3 Co at 3.17 Å, 4 Er at 3.27–3.29 Å
   Al (0.500, 0.500, 0.500): 2 Co at 2.66 Å, 4 Al at 2.71 Å, 6 Er at 3.10–3.16 Å
   Co (0.667, 0.333, 0.333): 6 Al at 2.66 Å, 6 Er at 3.17 Å

# Er2FeSi4 polymorphs (±7 meV/atom)

A) Amm2, 125.5 Å³ per formula unit, energy above the lowest 109 meV/atom
   Er: 2 Fe at 2.99 Å, 11 Si at 3.00–3.20 Å, 6 Er at 3.97–4.00 Å
   Er: 2 Fe at 2.99 Å, 11 Si at 3.03–3.14 Å, 6 Er at 3.97–4.00 Å
   Fe: 4 Si at 2.18–2.21 Å, 4 Er at 2.99 Å
   Si: 2 Fe at 2.21 Å, 1 Si at 2.43 Å, 5 Er at 3.09–3.20 Å
   Si: 2 Fe at 2.18 Å, 1 Si at 2.39 Å, 5 Er at 3.11–3.14 Å
   Si: 3 Si at 2.36–2.43 Å, 6 Er at 3.03–3.06 Å
   Si: 3 Si at 2.36–2.39 Å, 6 Er at 3.00–3.13 Å
B) Amm2, 119.6 Å³ per formula unit, energy above the lowest 0 meV/atom
   Er: 10 Si at 2.86–2.97 Å, 1 Fe at 3.06 Å, 6 Er at 3.63–4.06 Å
   Er: 10 Si at 2.96–3.17 Å, 4 Fe at 3.14 Å, 6 Er at 3.63–4.06 Å
   Fe: 5 Si at 2.20–2.26 Å, 5 Er at 3.06–3.14 Å
   Si: 1 Fe at 2.26 Å, 2 Si at 2.51 Å, 6 Er at 2.96–2.97 Å
   Si: 2 Si at 2.51 Å, 6 Er at 2.89–3.17 Å
   Si: 2 Fe at 2.25 Å, 4 Er at 2.92–3.06 Å
   Si: 2 Fe at 2.20 Å, 4 Er at 2.86–3.11 Å